Polymorphs of BeH2O2 (computed, machine-learned potential, ±3 kJ/mol)

A) P2_1, 35.3 Å³ per formula unit, energy above the lowest 33.2 kJ/mol; a = 8.527 Å, b = 4.641 Å, c = 10.767 Å, β = 96.1 °
   Be: 4 O at 1.47–1.94 Å
   H: 1 O at 0.96–1.01 Å
   O: 0 to 2 H at 0.96–1.01 Å, 2 Be at 1.47–1.94 Å
B) P4_12_12, 33.3 Å³ per formula unit, energy above the lowest 7.2 kJ/mol; a = 4.772 Å, c = 5.853 Å
   Be: 4 O at 1.63 Å
   H: 1 O at 0.97 Å
   O: 1 H at 0.97 Å, 2 Be at 1.63 Å
C) P2_12_12_1, 36.1 Å³ per formula unit, energy above the lowest 0.0 kJ/mol; a = 4.498 Å, b = 4.627 Å, c = 6.941 Å
   Be: 4 O at 1.62–1.64 Å
   H: 1 O at 0.97 Å
   O: 1 H at 0.97 Å, 2 Be at 1.62–1.64 Å

---

Polymorphs of BeH8N2F4 (±2 kcal/mol)

a) Pnma, 115.7 Å³ per formula unit, relative energy 0.8 kcal/mol; a = 7.392 Å, b = 6.000 Å, c = 10.438 Å
   Be: 4 F at 1.54 Å
   H: 1 N at 1.02–1.03 Å
   N: 4 H at 1.02–1.03 Å
   F: 1 Be at 1.54 Å

b) Pna2_1, 115.0 Å³ per formula unit, relative energy 0.0 kcal/mol; a = 15.029 Å, b = 5.856 Å, c = 10.454 Å
   Be: 4 F at 1.54–1.56 Å
   H: 1 N at 1.02 Å
   N: 4 H at 1.02 Å
   F: 1 Be at 1.54–1.56 Å

c) Pnma, 119.3 Å³ per formula unit, relative energy 19.5 kcal/mol; a = 7.854 Å, b = 5.863 Å, c = 10.363 Å
   Be: 3 F at 1.53–1.56 Å, 1 N at 1.76 Å
   H: 0 to 1 F at 0.97 Å, 0 to 1 N at 1.02 Å
   N: 3 to 4 H at 1.02 Å, 0 to 1 Be at 1.76 Å
   F: 0 to 1 Be at 1.53–1.56 Å, 0 to 1 H at 0.97 Å

---

Polymorphs of BeI2 (±0.5 kcal/mol)

1) I4_1/acd, 96.9 Å³ per formula unit, relative energy 0.0 kcal/mol; a = 12.050 Å, c = 21.348 Å; origin choice 2
   Be (0.903, 0.874, 0.688): 4 I at 2.39–2.42 Å
   I (0.026, 0.982, 0.624): 2 Be at 2.39–2.41 Å
   I (0.000, 0.750, 0.757): 2 Be at 2.40 Å
   I (0.792, 0.000, 0.750): 2 Be at 2.42 Å

2) Ibam, 100.4 Å³ per formula unit, relative energy 0.9 kcal/mol; a = 5.994 Å, b = 11.158 Å, c = 6.005 Å
   Be (0.000, 0.500, 0.250): 4 I at 2.41 Å
   I (0.778, 0.619, 0.500): 2 Be at 2.41 Å

---

Polymorphs of BeLa3AlS7 (±7 meV/atom)

a) P6_3, 270.8 Å³ per formula unit, energy above the lowest 0 meV/atom; a = 9.912 Å, c = 6.365 Å
   La (0.155, 0.779, 0.229): 8 S at 2.86–3.88 Å
   Be (0.000, 0.000, 0.834): 3 S at 2.02 Å
   Al (0.667, 0.333, 0.153): 4 S at 2.24 Å
   S (0.667, 0.333, 0.504): 1 Al at 2.24 Å, 3 La at 2.89 Å
   S (0.526, 0.431, 0.011): 1 Al at 2.25 Å, 3 La at 2.89–3.11 Å
   S (0.233, 0.098, 0.307): 1 Be at 2.02 Å, 4 La at 2.86–3.88 Å

b) P6_3, 262.7 Å³ per formula unit, energy above the lowest 66 meV/atom; a = 10.105 Å, c = 5.941 Å
   La (0.143, 0.391, 0.739): 8 S at 2.78–3.60 Å
   Be (0.333, 0.667, 0.152): 4 S at 2.08–2.12 Å
   Al (0.000, 0.000, 0.530): 6 S at 2.40–2.46 Å
   S (0.079, 0.217, 0.287): 2 Al at 2.40–2.46 Å, 4 La at 3.02–3.60 Å
   S (0.410, 0.520, 0.025): 1 Be at 2.12 Å, 3 La at 2.78–2.94 Å
   S (0.333, 0.667, 0.502): 1 Be at 2.08 Å, 3 La at 2.84 Å

---

Polymorphs of BeLa3GaS7 (±1.9 kcal/mol)

1) P6_3, 271.0 Å³ per formula unit, relative energy 0.0 kcal/mol; a = 9.894 Å, c = 6.394 Å
   La (0.159, 0.783, 0.228): 8 S at 2.86–3.88 Å
   Be (0.000, 0.000, 0.836): 3 S at 2.02 Å
   Ga (0.667, 0.333, 0.151): 4 S at 2.26–2.28 Å
   S (0.667, 0.333, 0.505): 1 Ga at 2.26 Å, 3 La at 2.88 Å
   S (0.526, 0.436, 0.009): 1 Ga at 2.28 Å, 4 La at 2.90–3.88 Å
   S (0.234, 0.101, 0.309): 1 Be at 2.02 Å, 3 La at 2.86–2.95 Å

2) P6_3, 264.6 Å³ per formula unit, relative energy 27.4 kcal/mol; a = 10.058 Å, c = 6.042 Å
   La (0.855, 0.247, 0.763): 8 S at 2.78–3.67 Å
   Be (0.667, 0.333, 0.349): 4 S at 2.10–2.12 Å
   Ga (0.000, 0.000, 0.982): 6 S at 2.39–2.57 Å
   S (0.916, 0.139, 0.207): 2 Ga at 2.39–2.57 Å, 4 La at 3.00–3.67 Å
   S (0.588, 0.110, 0.476): 1 Be at 2.12 Å, 3 La at 2.78–2.96 Å
   S (0.667, 0.333, 0.001): 1 Be at 2.10 Å, 3 La at 2.84 Å

---

Polymorphs of BeMnIr2 (±0.6 kcal/mol)

1) Fm-3m, 48.8 Å³ per formula unit, energy above the lowest 0.0 kcal/mol; a = 5.803 Å
   Mn (0.000, 0.000, 0.000): 8 Ir at 2.51 Å, 6 Be at 2.90 Å
   Be (0.000, 0.000, 0.500): 8 Ir at 2.51 Å, 6 Mn at 2.90 Å
   Ir (0.250, 0.750, 0.750): 4 Be at 2.51 Å, 4 Mn at 2.51 Å, 6 Ir at 2.90 Å
2) Cm, 49.5 Å³ per formula unit, energy above the lowest 10.6 kcal/mol; a = 8.959 Å, b = 2.773 Å, c = 4.250 Å, β = 110.5 °
   Mn (0.492, 0.000, 0.797): 8 Ir at 2.48–3.51 Å, 3 Be at 2.59–2.88 Å, 2 Mn at 2.77 Å
   Be (0.247, 0.500, 0.440): 7 Ir at 2.42–2.60 Å, 3 Mn at 2.59–2.88 Å
   Ir (0.012, 0.000, 0.319): 3 Be at 2.42–2.60 Å, 4 Mn at 2.52–2.57 Å, 6 Ir at 2.72–3.06 Å
   Ir (0.248, 0.000, 0.945): 4 Mn at 2.48–3.51 Å, 4 Be at 2.52–2.55 Å, 6 Ir at 2.72–3.06 Å